## Relaxed crystal structure (calculated, ±0.03 eV/atom)

SrTe5O11
Space group P1 (No. 1), 34 atoms in the conventional cell
Cell: a = 4.434 Å, b = 6.755 Å, c = 19.525 Å, α = 90.77 °, β = 92.78 °, γ = 102.44 °
Sr ×1 at 0.4238 0.7284 0.0506; neighbours 7 O at 2.47–2.87 Å
Sr ×1 at 0.6944 0.2581 0.9869; neighbours 6 O at 2.46–2.61 Å
Te ×1 at 0.2222 0.1558 0.1248; neighbours 3 O at 1.87–1.92 Å
Te ×1 at 0.7097 0.7560 0.2151; neighbours 3 O at 1.82–1.96 Å
Te ×1 at 0.3656 0.9438 0.3335; neighbours 5 O at 1.91–2.22 Å
Te ×1 at 0.2887 0.7676 0.6428; neighbours 4 O at 1.84–2.10 Å
Te ×1 at 0.0495 0.0653 0.4991; neighbours 4 O at 1.84–2.45 Å
Te ×1 at 0.8855 0.3342 0.3363; neighbours 4 O at 1.87–2.11 Å
Te ×1 at 0.6548 0.2753 0.6662; neighbours 3 O at 1.85–1.97 Å
Te ×1 at 0.7583 0.5391 0.5033; neighbours 4 O at 1.85–2.42 Å
Te ×1 at 0.2228 0.3906 0.7972; neighbours 4 O at 1.81–2.12 Å
Te ×1 at 0.7638 0.7267 0.8946; neighbours 3 O at 1.86–1.95 Å
O ×1 at 0.7194 0.4973 0.1907; neighbours 1 Te at 1.82 Å
O ×1 at 0.2595 0.2496 0.3364; neighbours 2 Te at 1.87–2.22 Å
O ×1 at 0.1328 0.8596 0.2430; neighbours 2 Te at 1.91–2.01 Å
O ×1 at 0.5846 0.7219 0.3099; neighbours 2 Te at 1.96–2.01 Å
O ×1 at 0.1264 0.5977 0.5563; neighbours 2 Te at 1.85–2.04 Å
O ×1 at 0.7235 0.1257 0.4002; neighbours 3 Te at 1.94–2.45 Å
O ×1 at 0.6516 0.0978 0.2739; neighbours 2 Te at 1.91–2.06 Å
O ×1 at 0.7510 0.8203 0.4814; neighbours 2 Te at 1.90–1.96 Å
O ×1 at 0.8072 0.2098 0.5433; neighbours 2 Te at 1.84–2.42 Å
O ×1 at 0.5881 0.0109 0.6958; neighbours 2 Te at 1.85–2.10 Å
O ×1 at 0.0005 0.5072 0.4282; neighbours 2 Te at 1.90–2.11 Å
O ×1 at 0.2326 0.9959 0.5849; neighbours 2 Te at 1.93–1.98 Å
O ×1 at 0.5495 0.8974 0.9377; neighbours 1 Te at 1.86 Å, 2 Sr at 2.53–2.54 Å
O ×1 at 0.0856 0.3407 0.6915; neighbours 2 Te at 1.90–2.12 Å
O ×1 at 0.6424 0.6849 0.6203; neighbours 1 Te at 1.84 Å
O ×1 at 0.6125 0.3738 0.7597; neighbours 2 Te at 1.93–1.97 Å
O ×1 at 0.0221 0.8920 0.0950; neighbours 1 Te at 1.88 Å, 2 Sr at 2.47–2.74 Å
O ×1 at 0.4879 0.4592 0.8886; neighbours 2 Te at 1.95–2.08 Å, 1 Sr at 2.61 Å
O ×1 at 0.2574 0.6616 0.7926; neighbours 1 Te at 1.81 Å
O ×1 at 0.9181 0.6333 0.9754; neighbours 1 Te at 1.86 Å, 3 Sr at 2.53–2.87 Å
O ×1 at 0.2099 0.3187 0.0454; neighbours 1 Te at 1.92 Å, 3 Sr at 2.46–2.72 Å
O ×1 at 0.5982 0.1039 0.0992; neighbours 1 Te at 1.87 Å, 2 Sr at 2.46–2.64 Å
Volume 285.2 Å³ per formula unit, formation energy -1.339 eV/atom